## Crystal structure (calculated, machine-learned potential, ±0.7 kcal/mol per atom)

### CsMg14HfO15
Space group Pm (No. 6), 31 atoms in the conventional cell
Cell: a = 7.727 Å, b = 4.057 Å, c = 12.511 Å, β = 92.50 °
Cs ×1 at 0.9536 0.5000 0.9278; neighbours 9 O at 2.83–3.94 Å
Hf ×1 at 0.4836 0.5000 0.9598; neighbours 5 O at 1.99–2.20 Å
Mg ×1 at 0.0069 0.5000 0.4667; neighbours 5 O at 2.08–2.14 Å
Mg ×1 at 0.5012 0.5000 0.4566; neighbours 5 O at 1.96–2.03 Å
Mg ×1 at 0.7270 0.0000 0.0821; neighbours 5 O at 1.90–2.11 Å
Mg ×1 at 0.2167 0.0000 0.0752; neighbours 4 O at 1.89–2.12 Å
Mg ×1 at 0.7452 0.0000 0.5181; neighbours 5 O at 1.99–2.10 Å
Mg ×1 at 0.2724 0.0000 0.5210; neighbours 5 O at 1.98–2.05 Å
Mg ×1 at 0.0218 0.0000 0.6745; neighbours 3 O at 2.12–2.16 Å
Mg ×1 at 0.5248 0.0000 0.7707; neighbours 5 O at 2.03–2.16 Å
Mg ×1 at 0.9903 0.0000 0.2499; neighbours 5 O at 2.03–2.12 Å
Mg ×1 at 0.4916 0.0000 0.2994; neighbours 5 O at 1.98–2.03 Å
Mg ×1 at 0.7514 0.5000 0.6793; neighbours 4 O at 2.03–2.26 Å
Mg ×1 at 0.2822 0.5000 0.6875; neighbours 4 O at 2.03–2.20 Å
Mg ×1 at 0.7301 0.5000 0.2432; neighbours 5 O at 2.01–2.14 Å
Mg ×1 at 0.2496 0.5000 0.2372; neighbours 5 O at 1.99–2.20 Å
O ×1 at 0.5239 0.5000 0.7870; neighbours 4 Mg at 2.04–2.26 Å, 1 Hf at 2.20 Å, 1 Cs at 3.69 Å
O ×1 at 0.9961 0.5000 0.2987; neighbours 5 Mg at 2.10–2.14 Å
O ×1 at 0.4908 0.5000 0.2995; neighbours 5 Mg at 1.96–2.03 Å
O ×1 at 0.7440 0.0000 0.6855; neighbours 5 Mg at 2.03–2.16 Å, 2 Cs at 3.94 Å
O ×1 at 0.2978 0.0000 0.6824; neighbours 5 Mg at 2.02–2.13 Å
O ×1 at 0.7277 0.0000 0.2428; neighbours 5 Mg at 1.99–2.03 Å
O ×1 at 0.2516 0.0000 0.2340; neighbours 5 Mg at 1.99–2.04 Å
O ×1 at 0.9736 0.0000 0.0857; neighbours 3 Mg at 1.89–2.05 Å, 2 Cs at 2.83 Å
O ×1 at 0.5616 0.0000 0.9431; neighbours 2 Mg at 2.11–2.16 Å, 2 Hf at 2.13 Å, 2 Cs at 3.66 Å
O ×1 at 0.0070 0.0000 0.5051; neighbours 5 Mg at 2.04–2.12 Å
O ×1 at 0.5032 0.0000 0.4579; neighbours 5 Mg at 1.98–2.03 Å
O ×1 at 0.6657 0.5000 0.0778; neighbours 1 Hf at 1.99 Å, 3 Mg at 2.08–2.11 Å, 1 Cs at 2.97 Å
O ×1 at 0.2944 0.5000 0.0646; neighbours 1 Hf at 2.01 Å, 3 Mg at 2.12–2.20 Å, 1 Cs at 3.08 Å
O ×1 at 0.7453 0.5000 0.5172; neighbours 5 Mg at 2.00–2.14 Å
O ×1 at 0.2689 0.5000 0.5195; neighbours 5 Mg at 1.99–2.10 Å
Volume 391.8 Å³ per formula unit, formation energy -1959 kcal/mol

* * *

## Crystal structures (±0.03 eV per atom)

### CsMg30HfO31
Space group Pmm2 (No. 25), 63 atoms in the conventional cell
Cell: a = 8.571 Å, b = 8.585 Å, c = 8.529 Å
Cs ×1 at 0.0000 0.0000 0.9417; neighbours 13 O at 2.42–4.04 Å
Hf ×1 at 0.5000 0.0000 0.0004; neighbours 6 O at 1.97–2.24 Å
Mg ×1 at 0.0000 0.5000 0.0063; neighbours 6 O at 1.88–2.23 Å
Mg ×1 at 0.5000 0.5000 0.0029; neighbours 6 O at 2.06–2.16 Å
Mg ×1 at 0.0000 0.0000 0.5048; neighbours 5 O at 1.98–2.24 Å
Mg ×1 at 0.5000 0.0000 0.4934; neighbours 6 O at 2.00–2.18 Å
Mg ×1 at 0.0000 0.5000 0.4943; neighbours 6 O at 2.04–2.17 Å
Mg ×1 at 0.5000 0.5000 0.5000; neighbours 6 O at 2.11–2.13 Å
Mg ×4 at 0.7525 0.7386 0.0051; neighbours 6 O at 2.05–2.26 Å
Mg ×4 at 0.7500 0.7474 0.4973; neighbours 6 O at 2.10–2.18 Å
Mg ×2 at 0.7410 0.0000 0.7268; neighbours 5 O at 1.99–2.50 Å
Mg ×2 at 0.7478 0.5000 0.7503; neighbours 6 O at 2.11–2.16 Å
Mg ×2 at 0.7565 0.0000 0.2577; neighbours 6 O at 2.02–2.20 Å
Mg ×2 at 0.7504 0.5000 0.2532; neighbours 6 O at 2.12–2.16 Å
Mg ×2 at 0.0000 0.7337 0.7373; neighbours 5 O at 2.01–2.31 Å
Mg ×2 at 0.5000 0.7446 0.7484; neighbours 6 O at 2.10–2.19 Å
Mg ×2 at 0.0000 0.7490 0.2518; neighbours 6 O at 2.08–2.16 Å
Mg ×2 at 0.5000 0.7478 0.2540; neighbours 6 O at 2.11–2.17 Å
O ×1 at 0.5000 0.0000 0.7383; neighbours 5 Mg at 2.07–2.19 Å, 1 Hf at 2.24 Å
O ×1 at 0.0000 0.5000 0.7448; neighbours 6 Mg at 2.01–2.23 Å
O ×1 at 0.5000 0.5000 0.7496; neighbours 6 Mg at 2.10–2.16 Å
O ×1 at 0.0000 0.0000 0.2727; neighbours 5 Mg at 1.98–2.16 Å, 1 Cs at 2.82 Å
O ×1 at 0.5000 0.0000 0.2593; neighbours 5 Mg at 2.00–2.20 Å, 1 Hf at 2.21 Å
O ×1 at 0.0000 0.5000 0.2551; neighbours 6 Mg at 2.04–2.14 Å
O ×1 at 0.5000 0.5000 0.2530; neighbours 6 Mg at 2.11–2.15 Å
O ×4 at 0.7497 0.7520 0.7533; neighbours 6 Mg at 2.14–2.18 Å, 1 Cs at 3.42 Å
O ×4 at 0.7486 0.7474 0.2512; neighbours 6 Mg at 2.10–2.17 Å, 1 Cs at 4.04 Å
O ×2 at 0.7289 0.0000 0.0201; neighbours 1 Hf at 1.97 Å, 4 Mg at 2.04–2.50 Å, 1 Cs at 2.42 Å
O ×2 at 0.7443 0.5000 0.0002; neighbours 6 Mg at 2.05–2.19 Å
O ×2 at 0.7394 0.0000 0.4940; neighbours 6 Mg at 1.99–2.24 Å
O ×2 at 0.7474 0.5000 0.5027; neighbours 6 Mg at 2.11–2.17 Å
O ×2 at 0.0000 0.7195 0.0075; neighbours 5 Mg at 1.88–2.31 Å, 1 Cs at 2.47 Å
O ×2 at 0.5000 0.7401 0.0011; neighbours 5 Mg at 2.06–2.16 Å, 1 Hf at 2.23 Å
O ×2 at 0.0000 0.7389 0.4957; neighbours 6 Mg at 2.05–2.24 Å
O ×2 at 0.5000 0.7467 0.5019; neighbours 6 Mg at 2.10–2.18 Å
Volume 627.6 Å³ per formula unit, formation energy -181.04 eV per formula unit

### Cs2HfO3
Space group Cmce (No. 64), 48 atoms in the conventional cell
Cell: a = 6.399 Å, b = 12.754 Å, c = 14.142 Å
Cs ×8 at 0.0000 0.0577 0.1316; neighbours 7 O at 3.02–3.63 Å
Cs ×8 at 0.0000 0.3741 0.0740; neighbours 7 O at 2.97–3.27 Å
Hf ×8 at 0.0000 0.2460 0.3302; neighbours 4 O at 1.91–2.00 Å
O ×8 at 0.7500 0.2766 0.2500; neighbours 2 Hf at 2.00 Å, 4 Cs at 3.21–3.63 Å
O ×8 at 0.0000 0.3345 0.4393; neighbours 1 Hf at 1.91 Å, 5 Cs at 3.02–3.27 Å
O ×8 at 0.0000 0.1013 0.3648; neighbours 1 Hf at 1.91 Å, 5 Cs at 2.97–3.34 Å
Volume 144.3 Å³ per formula unit, formation energy -16.02 eV per formula unit